Relaxed crystal structures (computed, ±3 kJ/mol per atom)

LiNbF5
Space group P-1 (No. 2), 28 atoms in the conventional cell
Cell: a = 5.249 Å, b = 8.739 Å, c = 9.060 Å, α = 107.65 °, β = 94.06 °, γ = 102.06 °
Li ×2 at 0.4698 0.1485 0.5118; neighbours 4 F at 1.81–1.91 Å
Li ×2 at 0.6033 0.5331 0.8525; neighbours 5 F at 1.83–2.29 Å
Nb ×2 at 0.9957 0.2063 0.7881; neighbours 6 F at 1.90–2.03 Å
Nb ×2 at 0.7971 0.2290 0.2206; neighbours 6 F at 1.86–2.12 Å
F ×2 at 0.6722 0.0613 0.6357; neighbours 2 Li at 1.87–1.91 Å, 1 Nb at 2.03 Å
F ×2 at 0.8936 0.0032 0.2112; neighbours 2 Nb at 2.03–2.12 Å
F ×2 at 0.3190 0.3477 0.9325; neighbours 2 Li at 1.88–2.29 Å, 1 Nb at 1.99 Å
F ×2 at 0.1923 0.1935 0.6155; neighbours 1 Li at 1.84 Å, 1 Nb at 1.92 Å
F ×2 at 0.8176 0.3787 0.8099; neighbours 1 Li at 1.90 Å, 1 Nb at 1.90 Å
F ×2 at 0.4546 0.1075 0.1379; neighbours 1 Nb at 1.86 Å
F ×2 at 0.7337 0.2593 0.4375; neighbours 1 Li at 1.81 Å, 1 Nb at 1.96 Å
F ×2 at 0.8535 0.1961 0.9867; neighbours 2 Nb at 2.02–2.10 Å
F ×2 at 0.1635 0.3346 0.2605; neighbours 1 Nb at 1.91 Å, 1 Li at 2.05 Å
F ×2 at 0.2985 0.5628 0.7669; neighbours 1 Li at 1.83 Å, 1 Nb at 1.96 Å
Volume 95.8 Å³ per formula unit, formation energy -2100 kJ/mol

K2AgNdBr6
Space group Fm-3m (No. 225), 40 atoms in the conventional cell
Cell: a = 11.204 Å
K ×8 at 0.7500 0.2500 0.2500; neighbours 12 Br at 3.96 Å
Nd ×4 at 0.0000 0.5000 0.0000; neighbours 6 Br at 2.82 Å
Ag ×4 at 0.0000 0.0000 0.0000; neighbours 6 Br at 2.78 Å
Br ×24 at 0.7482 0.5000 0.0000; neighbours 1 Ag at 2.78 Å, 1 Nd at 2.82 Å, 4 K at 3.96 Å
Volume 351.6 Å³ per formula unit, formation energy -1637 kJ/mol
Same arrangement of atoms: K2CeAuCl6, Eu2HfWO6, K2CuYI6, Cs2InBiF6

BaZnCoF7
Space group P2_1/c (No. 14), 40 atoms in the conventional cell
Cell: a = 5.552 Å, b = 9.812 Å, c = 9.431 Å, β = 93.04 °
Ba ×4 at 0.2356 0.3139 0.5000; neighbours 12 F at 2.61–3.13 Å
Zn ×4 at 0.8007 0.3995 0.1890; neighbours 6 F at 1.91–2.16 Å
Co ×4 at 0.3041 0.6108 0.1901; neighbours 6 F at 1.82–1.99 Å
F ×4 at 0.3870 0.4416 0.8794; neighbours 1 Co at 1.94 Å, 1 Zn at 1.97 Å, 1 Ba at 2.90 Å
F ×4 at 0.1328 0.0497 0.6277; neighbours 1 Co at 1.92 Å, 1 Zn at 2.02 Å, 1 Ba at 2.93 Å
F ×4 at 0.0227 0.7107 0.2492; neighbours 1 Co at 1.95 Å, 1 Zn at 2.16 Å, 2 Ba at 2.84–2.87 Å
F ×4 at 0.6121 0.4580 0.6353; neighbours 1 Co at 1.82 Å, 2 Ba at 2.73–2.78 Å
F ×4 at 0.2435 0.8080 0.5071; neighbours 1 Co at 1.91 Å, 1 Zn at 2.06 Å, 2 Ba at 2.91–3.13 Å
F ×4 at 0.4786 0.7801 0.2509; neighbours 1 Co at 1.99 Å, 1 Zn at 2.05 Å, 2 Ba at 2.91–2.94 Å
F ×4 at 0.1140 0.9597 0.1227; neighbours 1 Zn at 1.91 Å, 2 Ba at 2.61–2.63 Å
Volume 128.3 Å³ per formula unit, formation energy -2816 kJ/mol

---

Relaxed crystal structures (±0.05 eV per atom)

Na15Re7N19
Space group P1 (No. 1), 82 atoms in the conventional cell
Cell: a = 6.040 Å, b = 11.766 Å, c = 18.247 Å, α = 92.23 °, β = 92.72 °, γ = 100.78 °
Na: neighbours 4 to 6 N at 2.31–3.10 Å
Re: neighbours 4 N at 1.75–2.03 Å
N: neighbours 1 to 2 Re at 1.75–2.03 Å, 2 to 5 Na at 2.31–3.10 Å
Volume 635.4 Å³ per formula unit, formation energy -6.82 eV per formula unit

---

Er2FeSbO7
Space group Imma (No. 74), 44 atoms in the conventional cell
Cell: a = 7.129 Å, b = 7.252 Å, c = 10.127 Å
Er ×4 at 0.2500 0.2500 0.2500
Er ×4 at 0.5000 0.5000 0.0000
Fe ×4 at 0.7500 0.7500 0.2500
Sb ×4 at 0.5000 0.5000 0.5000
O ×4 at 0.0000 0.2500 0.3730
O ×4 at 0.0000 0.2500 0.6596
O ×4 at 0.5000 0.7500 0.5784
O ×16 at 0.7044 0.5340 0.3741
Volume 130.9 Å³ per formula unit, formation energy -30.80 eV per formula unit

---

MgNiV3O8
Space group Cm (No. 8), 26 atoms in the conventional cell
Cell: a = 11.792 Å, b = 3.902 Å, c = 6.567 Å, β = 105.92 °
Mg ×2 at 0.1586 0.0000 0.0137
V ×2 at 0.0974 0.5000 0.6915
V ×2 at 0.3998 0.0000 0.2791
V ×2 at 0.2189 0.5000 0.3459
Ni ×2 at 0.2973 0.0000 0.6984
O ×2 at 0.3716 0.5000 0.3132
O ×2 at 0.2632 0.5000 0.6442
O ×2 at 0.1438 0.5000 0.0017
O ×2 at 0.0676 0.5000 0.3574
O ×2 at 0.4482 0.0000 0.6227
O ×2 at 0.3551 0.0000 0.0166
O ×2 at 0.2378 0.0000 0.3266
O ×2 at 0.1282 0.0000 0.7098
Volume 145.3 Å³ per formula unit, formation energy -29.91 eV per formula unit